# Crystal structures (calculated, machine-learned potential, ±0.07 eV/atom)

LiBiSi2O6
Space group P-1 (No. 2), 20 atoms in the conventional cell
Cell: a = 5.379 Å, b = 6.969 Å, c = 7.022 Å, α = 89.65 °, β = 74.38 °, γ = 77.18 °
Li ×2 at 0.2668 0.2389 0.7470; neighbours 4 O at 1.88–2.09 Å
Si ×2 at 0.3038 0.7651 0.6431; neighbours 4 O at 1.60–1.64 Å
Si ×2 at 0.7848 0.5865 0.7997; neighbours 4 O at 1.61–1.63 Å
Bi ×2 at 0.2520 0.8970 0.1480; neighbours 5 O at 2.09–2.48 Å
O ×2 at 0.2242 0.9515 0.8041; neighbours 1 Si at 1.63 Å, 1 Li at 2.09 Å, 2 Bi at 2.48 Å
O ×2 at 0.6451 0.7096 0.0095; neighbours 1 Si at 1.61 Å, 1 Li at 1.95 Å, 1 Bi at 2.19 Å
O ×2 at 0.3771 0.8292 0.4196; neighbours 1 Si at 1.60 Å, 1 Li at 1.91 Å, 1 Bi at 2.20 Å
O ×2 at 0.0432 0.6685 0.6823; neighbours 2 Si at 1.63 Å
O ×2 at 0.9020 0.3546 0.8220; neighbours 1 Si at 1.62 Å, 1 Li at 1.88 Å, 1 Bi at 2.09 Å
O ×2 at 0.5666 0.6122 0.6740; neighbours 2 Si at 1.63 Å
Volume 123.4 Å³ per formula unit, formation energy -2.545 eV/atom

---

LiUBr4
Space group P-31m (No. 162), 18 atoms in the conventional cell
Cell: a = 7.138 Å, c = 12.078 Å
Li ×1 at 0.0000 0.0000 0.0000; neighbours 6 Br at 2.74 Å
Li ×2 at 0.6667 0.3333 0.5000; neighbours 6 Br at 2.80 Å
U ×2 at 0.6667 0.3333 0.0000; neighbours 6 Br at 2.90 Å
U ×1 at 0.0000 0.0000 0.5000; neighbours 6 Br at 2.88 Å
Br ×6 at 0.3425 0.3425 0.6258; neighbours 2 Li at 2.80 Å, 1 U at 2.88 Å
Br ×6 at 0.3157 0.3157 0.1298; neighbours 1 Li at 2.74 Å, 2 U at 2.90 Å
Volume 177.6 Å³ per formula unit, formation energy -1.668 eV/atom

---

Er2CoAl3
Space group R-3m (No. 166), 18 atoms in the conventional cell
Cell: a = 5.414 Å, c = 12.937 Å
Er ×6 at 0.3333 0.6667 0.2931; neighbours 9 Al at 3.10–3.16 Å, 3 Co at 3.17 Å, 4 Er at 3.27–3.29 Å
Al ×9 at 0.5000 0.5000 0.5000; neighbours 2 Co at 2.66 Å, 4 Al at 2.71 Å, 6 Er at 3.10–3.16 Å
Co ×3 at 0.6667 0.3333 0.3333; neighbours 6 Al at 2.66 Å, 6 Er at 3.17 Å
Volume 109.5 Å³ per formula unit, formation energy -0.508 eV/atom

---

Mg14NbSiO16
Space group P1 (No. 1), 32 atoms in the conventional cell
Cell: a = 4.309 Å, b = 8.460 Å, c = 8.467 Å, α = 90.02 °, β = 90.01 °, γ = 90.31 °
Mg ×1 at 0.0048 0.9992 0.5030; neighbours 6 O at 1.97–2.16 Å
Mg ×1 at 0.0058 0.5032 0.4988; neighbours 6 O at 2.00–2.16 Å
Mg ×1 at 0.4924 0.2452 0.9998; neighbours 6 O at 2.10–2.20 Å
Mg ×1 at 0.5144 0.7609 0.0006; neighbours 6 O at 2.10–2.23 Å
Mg ×1 at 0.5034 0.2498 0.5000; neighbours 6 O at 2.10–2.15 Å
Mg ×1 at 0.5076 0.7523 0.5002; neighbours 6 O at 2.11–2.16 Å
Mg ×1 at 0.5025 0.0003 0.2504; neighbours 6 O at 2.10–2.22 Å
Mg ×1 at 0.5061 0.5017 0.2530; neighbours 6 O at 2.09–2.16 Å
Mg ×1 at 0.5013 0.0001 0.7499; neighbours 6 O at 2.07–2.20 Å
Mg ×1 at 0.5059 0.5015 0.7471; neighbours 6 O at 2.09–2.16 Å
Mg ×1 at 0.0018 0.2447 0.2584; neighbours 6 O at 2.05–2.26 Å
Mg ×1 at 0.0079 0.7576 0.2484; neighbours 6 O at 2.08–2.19 Å
Mg ×1 at 0.0019 0.2547 0.7402; neighbours 6 O at 2.02–2.16 Å
Mg ×1 at 0.0080 0.7471 0.7509; neighbours 6 O at 2.09–2.18 Å
Nb ×1 at 0.0086 0.4892 0.0008; neighbours 6 O at 2.11–2.24 Å
Si ×1 at 0.9776 0.0125 0.9791; neighbours 3 O at 1.65–1.96 Å
O ×1 at 0.0070 0.0028 0.2707; neighbours 5 Mg at 1.97–2.18 Å
O ×1 at 0.0056 0.4996 0.2628; neighbours 5 Mg at 2.00–2.19 Å, 1 Nb at 2.22 Å
O ×1 at 0.0094 0.0050 0.7486; neighbours 1 Si at 1.96 Å, 5 Mg at 2.08–2.19 Å
O ×1 at 0.0054 0.4996 0.7374; neighbours 5 Mg at 2.02–2.16 Å, 1 Nb at 2.23 Å
O ×1 at 0.5030 0.2492 0.2477; neighbours 6 Mg at 2.10–2.16 Å
O ×1 at 0.5095 0.7525 0.2488; neighbours 6 Mg at 2.10–2.16 Å
O ×1 at 0.5022 0.2503 0.7511; neighbours 6 Mg at 2.11–2.16 Å
O ×1 at 0.5097 0.7519 0.7520; neighbours 6 Mg at 2.10–2.16 Å
O ×1 at 0.3580 0.0031 0.9991; neighbours 1 Si at 1.65 Å, 4 Mg at 2.12–2.22 Å
O ×1 at 0.5098 0.4974 0.9998; neighbours 4 Mg at 2.13–2.23 Å, 2 Nb at 2.15 Å
O ×1 at 0.5064 0.0012 0.5056; neighbours 6 Mg at 2.07–2.16 Å
O ×1 at 0.5056 0.5009 0.5002; neighbours 6 Mg at 2.09–2.16 Å
O ×1 at 0.9835 0.2253 0.9918; neighbours 1 Si at 1.80 Å, 4 Mg at 2.12–2.26 Å, 1 Nb at 2.24 Å
O ×1 at 0.0234 0.7386 0.9984; neighbours 4 Mg at 2.10–2.20 Å, 1 Nb at 2.11 Å
O ×1 at 0.0034 0.2513 0.5017; neighbours 6 Mg at 2.02–2.15 Å
O ×1 at 0.0077 0.7514 0.5036; neighbours 6 Mg at 2.09–2.16 Å
Volume 308.7 Å³ per formula unit, formation energy -2.798 eV/atom

---

Li3Mn4B4O12
Space group P1 (No. 1), 69 atoms in the conventional cell
Cell: a = 5.202 Å, b = 10.033 Å, c = 13.739 Å, α = 90.86 °, β = 100.49 °, γ = 91.47 °
Li: neighbours 4 to 5 O at 1.84–2.47 Å
Mn: neighbours 5 O at 1.88–2.32 Å
B: neighbours 3 O at 1.34–1.42 Å
O: neighbours 1 B at 1.34–1.42 Å, 1 to 2 Mn at 1.88–2.32 Å, 0 to 2 Li at 1.84–2.47 Å
Volume 234.9 Å³ per formula unit, formation energy -2.429 eV/atom

---

U3TiSb5
Space group P6_3/mcm (No. 193), 18 atoms in the conventional cell
Cell: a = 9.143 Å, c = 6.080 Å
U ×6 at 0.3856 0.0000 0.7500; neighbours 9 Sb at 3.12–3.24 Å, 6 U at 3.69–4.65 Å, 2 Ti at 3.84 Å
Ti ×2 at 0.0000 0.0000 0.0000; neighbours 6 Sb at 2.83 Å, 2 Ti at 3.04 Å, 6 U at 3.84 Å
Sb ×4 at 0.6667 0.3333 0.5000; neighbours 2 Sb at 3.04 Å, 6 U at 3.22 Å
Sb ×6 at 0.7386 0.0000 0.7500; neighbours 2 Ti at 2.83 Å, 5 U at 3.12–3.24 Å
Volume 220.1 Å³ per formula unit, formation energy -0.712 eV/atom


# Crystal structures (±0.05 eV/atom)

### Sr2CuF6
Space group Cmce (No. 64), 36 atoms in the conventional cell
Cell: a = 16.389 Å, b = 5.684 Å, c = 5.681 Å
Sr ×8 at 0.8381 0.0000 0.0000; neighbours 8 F at 2.45–2.50 Å
Cu ×4 at 0.5000 0.0000 0.0000; neighbours 4 F at 1.89 Å
F ×16 at 0.5804 0.1683 0.8314; neighbours 1 Cu at 1.89 Å, 2 Sr at 2.50 Å
F ×8 at 0.7500 0.7563 0.7500; neighbours 4 Sr at 2.45–2.50 Å
Volume 132.3 Å³ per formula unit, formation energy -3.467 eV/atom

---

### Zn2Ni3O8
Space group C2/m (No. 12), 26 atoms in the conventional cell
Cell: a = 9.648 Å, b = 5.601 Å, c = 4.810 Å, β = 103.67 °
Zn ×4 at 0.7923 0.5000 0.3870; neighbours 5 O at 1.95–2.13 Å
Ni ×2 at 0.0000 0.0000 0.5000; neighbours 6 O at 1.86 Å
Ni ×4 at 0.0000 0.7487 0.0000; neighbours 6 O at 1.84–1.89 Å
O ×4 at 0.1098 0.5000 0.9243; neighbours 2 Ni at 1.84 Å, 1 Zn at 1.95 Å
O ×4 at 0.6021 0.5000 0.8798; neighbours 3 Ni at 1.86–1.89 Å
O ×8 at 0.8870 0.2249 0.6290; neighbours 2 Ni at 1.86 Å, 2 Zn at 2.02–2.13 Å
Volume 126.3 Å³ per formula unit, formation energy -1.128 eV/atom

---

### Mg14ZnBi
Space group P-6m2 (No. 187), 16 atoms in the conventional cell
Cell: a = 6.332 Å, c = 10.325 Å
Mg ×3 at 0.9962 0.4981 0.0000; neighbours 10 Mg at 3.09–3.20 Å, 2 Zn at 3.17 Å
Mg ×3 at 0.0001 0.5001 0.5000; neighbours 10 Mg at 3.15–3.24 Å, 2 Bi at 3.17 Å
Mg ×6 at 0.1669 0.8331 0.2402; neighbours 1 Zn at 3.08 Å, 10 Mg at 3.09–3.24 Å, 1 Bi at 3.25 Å
Mg ×2 at 0.6667 0.3333 0.2511; neighbours 12 Mg at 3.15 Å
Zn ×1 at 0.0000 0.0000 0.0000; neighbours 12 Mg at 3.08–3.17 Å
Bi ×1 at 0.0000 0.0000 0.5000; neighbours 12 Mg at 3.17–3.25 Å
Volume 358.5 Å³ per formula unit, formation energy -0.016 eV/atom

---

### Mg6TiB
Space group Pm (No. 6), 8 atoms in the conventional cell
Cell: a = 6.507 Å, b = 3.725 Å, c = 6.978 Å, β = 108.53 °
Mg ×1 at 0.0564 0.5000 0.9015; neighbours 2 Ti at 2.97–3.53 Å, 9 Mg at 3.03–3.38 Å
Mg ×1 at 0.3543 0.5000 0.3956; neighbours 1 B at 2.58 Å, 9 Mg at 2.85–3.38 Å, 1 Ti at 3.40 Å
Mg ×1 at 0.7336 0.0000 0.5706; neighbours 8 Mg at 3.02–3.39 Å, 2 Ti at 3.31 Å
Mg ×1 at 0.9075 0.0000 0.2106; neighbours 2 B at 2.50 Å, 7 Mg at 2.94–3.35 Å, 2 Ti at 3.05 Å
Mg ×1 at 0.2542 0.0000 0.6656; neighbours 8 Mg at 2.87–3.39 Å, 2 Ti at 2.99 Å
Mg ×1 at 0.4345 0.0000 0.1190; neighbours 2 B at 2.34 Å, 2 Ti at 2.81 Å, 7 Mg at 2.85–3.13 Å
Ti ×1 at 0.6002 0.5000 0.9044; neighbours 1 B at 2.20 Å, 11 Mg at 2.81–3.53 Å, 2 Ti at 3.72 Å
B ×1 at 0.6593 0.5000 0.2327; neighbours 1 Ti at 2.20 Å, 5 Mg at 2.34–2.58 Å
Volume 160.3 Å³ per formula unit, formation energy 0.263 eV/atom

---

### Na3Hf2Sn2SiP5O24
Space group P1 (No. 1), 111 atoms in the conventional cell
Cell: a = 8.750 Å, b = 8.779 Å, c = 22.230 Å, α = 89.98 °, β = 89.86 °, γ = 60.13 °
Na: neighbours 6 to 8 O at 2.32–2.87 Å
Hf: neighbours 6 O at 1.94–2.14 Å
Si: neighbours 4 O at 1.60–1.63 Å
Sn: neighbours 6 O at 1.95–2.08 Å
P: neighbours 4 O at 1.51–1.54 Å
O: neighbours 0 to 1 P at 1.51–1.54 Å, 0 to 1 Sn at 1.95–2.08 Å, 0 to 1 Hf at 1.94–2.14 Å, 0 to 2 Na at 2.32–2.87 Å, 0 to 1 Si at 1.60–1.63 Å
Volume 493.6 Å³ per formula unit, formation energy -2.754 eV/atom

---

### Gd3Ag2Al7
Space group R-3m (No. 166), 36 atoms in the conventional cell
Cell: a = 5.545 Å, c = 26.270 Å
Gd ×6 at 0.6667 0.3333 0.4757; neighbours 12 Al at 3.18–3.26 Å, 4 Gd at 3.45–3.74 Å
Gd ×3 at 0.3333 0.6667 0.6667; neighbours 6 Ag at 3.20 Å, 12 Al at 3.53 Å, 2 Gd at 3.74 Å
Al ×18 at 0.1706 0.3412 0.4163; neighbours 2 Ag at 2.67–2.74 Å, 5 Al at 2.71–2.84 Å, 5 Gd at 3.18–3.53 Å
Al ×3 at 0.0000 0.0000 0.5000; neighbours 6 Al at 2.74 Å, 6 Gd at 3.26 Å
Ag ×6 at 0.0000 0.0000 0.3359; neighbours 6 Al at 2.67–2.74 Å, 3 Gd at 3.20 Å, 3 Ag at 3.20 Å
Volume 233.2 Å³ per formula unit, formation energy -0.483 eV/atom

---

### Pr2AlNO3
Space group I4mm (No. 107), 14 atoms in the conventional cell
Cell: a = 3.701 Å, c = 12.469 Å
Pr ×2 at 0.0000 0.0000 0.4797; neighbours 5 O at 2.38–2.62 Å, 4 N at 2.63 Å
Pr ×2 at 0.0000 0.0000 0.1907; neighbours 1 N at 2.33 Å, 8 O at 2.54–2.63 Å
Al ×2 at 0.5000 0.5000 0.3407; neighbours 5 O at 1.85–2.12 Å, 1 N at 2.04 Å
N ×2 at 0.0000 0.0000 0.0040; neighbours 1 Al at 2.04 Å, 5 Pr at 2.33–2.63 Å
O ×4 at 0.5000 0.0000 0.3308; neighbours 2 Al at 1.85 Å, 4 Pr at 2.54–2.62 Å
O ×2 at 0.5000 0.5000 0.1707; neighbours 1 Al at 2.12 Å, 5 Pr at 2.38–2.63 Å
Volume 85.4 Å³ per formula unit, formation energy -3.116 eV/atom

---

### CeSe2
Space group I4/mmm (No. 139), 6 atoms in the conventional cell
Cell: a = 3.878 Å, c = 9.386 Å
Ce ×2 at 0.0000 0.0000 0.5000; neighbours 10 Se at 3.09–3.27 Å
Se ×4 at 0.0000 0.0000 0.8488; neighbours 1 Se at 2.84 Å, 5 Ce at 3.09–3.27 Å
Volume 70.6 Å³ per formula unit, formation energy -1.667 eV/atom